Relaxed crystal structures (calculated, ±0.05 eV per atom)

### SmNiAl
Space group Amm2 (No. 38), 24 atoms in the conventional cell
Cell: a = 8.484 Å, b = 5.439 Å, c = 9.313 Å
Sm ×4; neighbours 5 Ni at 2.95–3.23 Å, 7 Al at 3.15–3.22 Å, 4 Sm at 3.28–3.49 Å
Sm ×4; neighbours 4 Sm at 2.97–3.28 Å, 7 Ni at 3.06–3.15 Å, 5 Al at 3.10–3.21 Å
Al ×4; neighbours 4 Ni at 2.55–2.67 Å, 2 Al at 2.73 Å, 6 Sm at 3.10–3.21 Å
Al ×4; neighbours 2 Ni at 2.66–2.73 Å, 4 Al at 2.68–2.76 Å, 6 Sm at 3.16–3.22 Å
Ni ×2; neighbours 6 Al at 2.66–2.73 Å, 6 Sm at 3.15–3.23 Å
Ni ×4; neighbours 2 Al at 2.55 Å, 4 Ni at 2.65–2.75 Å, 6 Sm at 2.95–3.10 Å
Ni ×2; neighbours 2 Al at 2.56 Å, 4 Ni at 2.65–2.74 Å, 6 Sm at 2.96–3.10 Å
Volume 53.7 Å³ per formula unit, formation energy -1.51 eV per formula unit

### LiW3P5O19
Space group Cm (No. 8), 56 atoms in the conventional cell
Cell: a = 9.575 Å, b = 14.241 Å, c = 6.462 Å, β = 107.51 °
Li ×2; neighbours 3 O at 1.98–2.03 Å
P ×2; neighbours 4 O at 1.52–1.55 Å
P ×4; neighbours 4 O at 1.50–1.59 Å
P ×4; neighbours 4 O at 1.49–1.59 Å
W ×2; neighbours 6 O at 1.98–2.07 Å
W ×4; neighbours 6 O at 1.85–2.07 Å
O ×2; neighbours 1 P at 1.54 Å, 1 W at 1.98 Å
O ×2; neighbours 1 P at 1.55 Å, 1 Li at 1.98 Å, 1 W at 2.06 Å
O ×4; neighbours 1 P at 1.49 Å, 1 W at 2.01 Å
O ×4; neighbours 1 P at 1.52 Å, 1 W at 2.04 Å
O ×4; neighbours 1 P at 1.51 Å, 1 W at 2.01 Å
O ×4; neighbours 1 P at 1.51 Å, 1 W at 2.07 Å
O ×4; neighbours 2 P at 1.59 Å
O ×4; neighbours 1 P at 1.50 Å, 1 W at 2.02 Å
O ×2; neighbours 2 W at 1.85 Å
O ×4; neighbours 1 P at 1.52 Å, 1 Li at 2.03 Å, 1 W at 2.07 Å
O ×4; neighbours 1 P at 1.51 Å, 1 W at 2.05 Å
Volume 420.1 Å³ per formula unit, formation energy -62.56 eV per formula unit

### PdH10C2N8S2O6
Space group P2_1/c (No. 14), 116 atoms in the conventional cell
Cell: a = 9.000 Å, b = 8.769 Å, c = 14.998 Å, β = 94.96 °
H ×4; neighbours 1 N at 1.03 Å
H ×4; neighbours 1 N at 1.02 Å
H ×4; neighbours 1 N at 1.03 Å
H ×4; neighbours 1 N at 1.02 Å
H ×4; neighbours 1 N at 1.02 Å
H ×4; neighbours 1 N at 1.01 Å
H ×4; neighbours 1 N at 1.02 Å
H ×4; neighbours 1 N at 1.03 Å
H ×4; neighbours 1 N at 1.03 Å
H ×4; neighbours 1 N at 1.02 Å
Pd ×4; neighbours 2 N at 2.06 Å, 2 S at 2.27 Å
C ×4; neighbours 2 N at 1.32 Å, 1 S at 1.73 Å
C ×4; neighbours 2 N at 1.32 Å, 1 S at 1.73 Å
S ×4; neighbours 1 C at 1.73 Å, 1 Pd at 2.27 Å
S ×4; neighbours 1 C at 1.73 Å, 1 Pd at 2.27 Å
N ×4; neighbours 2 H at 1.02 Å, 1 C at 1.32 Å
N ×4; neighbours 3 O at 1.23–1.27 Å
N ×4; neighbours 3 O at 1.25 Å
N ×4; neighbours 2 H at 1.02 Å, 1 N at 1.41 Å, 1 Pd at 2.07 Å
N ×4; neighbours 1 H at 1.03 Å, 1 C at 1.32 Å, 1 N at 1.41 Å
N ×4; neighbours 2 H at 1.02 Å, 1 N at 1.41 Å, 1 Pd at 2.06 Å
N ×4; neighbours 2 H at 1.01 Å, 1 C at 1.33 Å
N ×4; neighbours 1 H at 1.03 Å, 1 C at 1.32 Å, 1 N at 1.41 Å
O ×4; neighbours 1 N at 1.25 Å
O ×4; neighbours 1 N at 1.26 Å
O ×4; neighbours 1 N at 1.23 Å
O ×4; neighbours 1 N at 1.25 Å
O ×4; neighbours 1 N at 1.27 Å
O ×4; neighbours 1 N at 1.25 Å
Volume 294.8 Å³ per formula unit, formation energy -6.77 eV per formula unit

### SrNiO3
Space group P4mm (No. 99), 5 atoms in the conventional cell
Cell: a = 3.715 Å, c = 4.009 Å
Sr ×1; neighbours 12 O at 2.63–2.84 Å
Ni ×1; neighbours 6 O at 1.79–2.22 Å
O ×2; neighbours 2 Ni at 1.87 Å, 4 Sr at 2.63–2.84 Å
O ×1; neighbours 2 Ni at 1.79–2.22 Å, 4 Sr at 2.63 Å
Volume 55.3 Å³ per formula unit, formation energy -8.60 eV per formula unit